Crystal structures (calculated, ±0.05 eV/atom)

### Li5Fe8B8O24
Space group P1 (No. 1), 45 atoms in the conventional cell
Cell: a = 5.165 Å, b = 5.167 Å, c = 19.608 Å, α = 90.50 °, β = 90.65 °, γ = 119.65 °
Li ×1 at 0.3500 0.3228 0.6714; neighbours 4 O at 1.87–2.06 Å
Li ×1 at 0.3284 0.3508 0.9203; neighbours 4 O at 1.87–2.02 Å
Li ×1 at 0.3405 0.3499 0.1995; neighbours 4 O at 1.91–2.09 Å
Li ×1 at 0.6538 0.6565 0.5475; neighbours 4 O at 1.93–2.12 Å
Li ×1 at 0.6716 0.6631 0.0642; neighbours 5 O at 1.87–2.45 Å
Fe ×1 at 0.3246 0.9851 0.8096; neighbours 5 O at 1.87–2.08 Å
Fe ×1 at 0.3258 0.0035 0.3112; neighbours 5 O at 1.88–2.07 Å
Fe ×1 at 0.9891 0.6816 0.9346; neighbours 5 O at 1.94–2.15 Å
Fe ×1 at 0.9898 0.6673 0.4321; neighbours 5 O at 1.88–2.08 Å
Fe ×1 at 0.9968 0.3181 0.5577; neighbours 5 O at 1.95–2.19 Å
Fe ×1 at 0.0084 0.3256 0.0590; neighbours 5 O at 1.93–2.21 Å
Fe ×1 at 0.6806 0.9869 0.6860; neighbours 5 O at 1.93–2.20 Å
Fe ×1 at 0.6760 1.0000 0.1856; neighbours 5 O at 1.95–2.14 Å
B ×1 at 0.6639 0.0039 0.9353; neighbours 3 O at 1.36–1.40 Å
B ×1 at 0.6552 0.9959 0.4348; neighbours 3 O at 1.36–1.39 Å
B ×1 at 0.9931 0.3261 0.8119; neighbours 3 O at 1.36–1.38 Å
B ×1 at 0.9969 0.3384 0.3093; neighbours 3 O at 1.36–1.39 Å
B ×1 at 0.0036 0.6565 0.6839; neighbours 3 O at 1.36–1.40 Å
B ×1 at 0.9998 0.6655 0.1845; neighbours 3 O at 1.36–1.40 Å
B ×1 at 0.3331 0.9936 0.5594; neighbours 3 O at 1.36–1.39 Å
B ×1 at 0.3385 0.0015 0.0600; neighbours 3 O at 1.36–1.39 Å
O ×1 at 0.7252 0.0906 0.7897; neighbours 1 B at 1.38 Å, 2 Fe at 1.91–2.08 Å
O ×1 at 0.7243 0.0980 0.2918; neighbours 1 B at 1.38 Å, 2 Fe at 1.91–2.12 Å
O ×1 at 0.9274 0.2626 0.9503; neighbours 1 B at 1.38 Å, 1 Li at 1.98 Å, 2 Fe at 2.05–2.16 Å
O ×1 at 0.4152 0.0239 0.9141; neighbours 1 B at 1.40 Å, 1 Li at 1.95 Å, 2 Fe at 2.08 Å
O ×1 at 0.8950 0.2693 0.4522; neighbours 1 B at 1.38 Å, 2 Fe at 1.91–2.11 Å
O ×1 at 0.3931 0.9876 0.4135; neighbours 1 B at 1.39 Å, 2 Fe at 1.96–2.04 Å
O ×1 at 0.0103 0.5950 0.8278; neighbours 1 B at 1.38 Å, 2 Fe at 1.90–2.15 Å
O ×1 at 0.3396 0.2593 0.5675; neighbours 1 B at 1.36 Å, 2 Li at 1.93–2.06 Å, 1 Fe at 1.95 Å
O ×1 at 0.0043 0.6007 0.3302; neighbours 1 B at 1.39 Å, 2 Fe at 1.96–2.03 Å
O ×1 at 0.3521 0.2714 0.0594; neighbours 1 B at 1.36 Å, 1 Li at 1.87 Å, 1 Fe at 1.93 Å
O ×1 at 0.2392 0.2962 0.8191; neighbours 1 B at 1.36 Å, 1 Fe at 1.87 Å, 1 Li at 2.02 Å
O ×1 at 0.2508 0.3231 0.3034; neighbours 1 B at 1.36 Å, 1 Fe at 1.88 Å, 1 Li at 2.09 Å
O ×1 at 0.7374 0.6465 0.6769; neighbours 1 B at 1.36 Å, 1 Li at 1.87 Å, 1 Fe at 1.93 Å
O ×1 at 0.7328 0.6561 0.1768; neighbours 1 B at 1.36 Å, 2 Li at 1.92–2.23 Å, 1 Fe at 1.95 Å
O ×1 at 0.6425 0.7320 0.9416; neighbours 1 B at 1.36 Å, 2 Li at 1.87–2.45 Å, 1 Fe at 1.94 Å
O ×1 at 0.0295 0.4095 0.6679; neighbours 1 B at 1.38 Å, 1 Li at 1.92 Å, 2 Fe at 2.07–2.19 Å
O ×1 at 0.6719 0.7432 0.4419; neighbours 1 B at 1.36 Å, 1 Fe at 1.88 Å, 1 Li at 2.12 Å
O ×1 at 0.0249 0.4174 0.1698; neighbours 1 B at 1.38 Å, 1 Li at 1.91 Å, 2 Fe at 2.04–2.21 Å
O ×1 at 0.5823 0.9730 0.5759; neighbours 1 B at 1.38 Å, 1 Li at 1.93 Å, 2 Fe at 2.04–2.20 Å
O ×1 at 0.5904 0.9857 0.0780; neighbours 1 B at 1.39 Å, 1 Li at 1.93 Å, 2 Fe at 2.04–2.14 Å
O ×1 at 0.0756 0.7404 0.5363; neighbours 1 B at 1.39 Å, 1 Li at 2.02 Å, 2 Fe at 2.06–2.08 Å
O ×1 at 0.0758 0.7441 0.0427; neighbours 1 B at 1.39 Å, 1 Li at 1.97 Å, 2 Fe at 2.04–2.15 Å
O ×1 at 0.2569 0.9217 0.7054; neighbours 1 B at 1.40 Å, 1 Li at 2.00 Å, 2 Fe at 2.07–2.08 Å
O ×1 at 0.2534 0.9258 0.2073; neighbours 1 B at 1.40 Å, 1 Li at 2.01 Å, 2 Fe at 2.07 Å
Volume 454.6 Å³ per formula unit, formation energy -2.203 eV/atom

### MgFe4O6
Space group Cmc2_1 (No. 36), 44 atoms in the conventional cell
Cell: a = 2.885 Å, b = 9.858 Å, c = 15.224 Å
Mg ×4 at 0.0000 0.1438 0.2475; neighbours 6 O at 2.06–2.26 Å
Fe ×4 at 0.0000 0.3672 0.9529; neighbours 6 O at 1.99–2.14 Å
Fe ×4 at 0.5000 0.3933 0.3584; neighbours 6 O at 1.90–2.42 Å
Fe ×4 at 0.5000 0.1333 0.0479; neighbours 6 O at 1.94–2.10 Å
Fe ×4 at 0.0000 0.1038 0.6418; neighbours 6 O at 1.96–2.37 Å
O ×4 at 0.5000 0.4942 0.5035; neighbours 6 Fe at 2.03–2.42 Å
O ×4 at 0.5000 0.0470 0.1626; neighbours 3 Fe at 1.94–2.10 Å, 2 Mg at 2.16 Å
O ×4 at 0.0000 0.4645 0.8380; neighbours 3 Fe at 1.99–2.04 Å, 2 Mg at 2.26 Å
O ×4 at 0.0000 0.2731 0.0752; neighbours 5 Fe at 2.04–2.14 Å
O ×4 at 0.5000 0.2155 0.9204; neighbours 5 Fe at 2.03–2.14 Å
O ×4 at 0.5000 0.2930 0.2519; neighbours 2 Fe at 1.90–1.96 Å, 2 Mg at 2.06 Å
Volume 108.3 Å³ per formula unit, formation energy -1.821 eV/atom

### SmNi2Ge2
Space group I4/mmm (No. 139), 10 atoms in the conventional cell
Cell: a = 4.061 Å, c = 9.838 Å
Sm ×2 at 0.5000 0.5000 0.5000; neighbours 10 Ge at 3.14–3.65 Å, 8 Ni at 3.19 Å, 4 Sm at 4.06 Å
Ni ×4 at 0.5000 0.0000 0.2500; neighbours 4 Ge at 2.35 Å, 4 Ni at 2.87 Å, 4 Sm at 3.19 Å
Ge ×4 at 0.5000 0.5000 0.1291; neighbours 4 Ni at 2.35 Å, 1 Ge at 2.54 Å, 5 Sm at 3.14–3.65 Å
Volume 81.1 Å³ per formula unit, formation energy -0.778 eV/atom
Same arrangement of atoms: PrPd2As2, SmPd2Si2, ThFe2Ge2, PrRh2Ge2

### CoF3
Space group I4/mcm (No. 140), 32 atoms in the conventional cell
Cell: a = 5.348 Å, c = 15.171 Å
Co ×8 at 0.0000 0.5000 0.8750; neighbours 6 F at 1.85–1.93 Å
F ×16 at 0.7451 0.2451 0.3750; neighbours 2 Co at 1.85–1.93 Å
F ×4 at 0.5000 0.0000 0.7500; neighbours 2 Co at 1.90 Å
F ×4 at 0.5000 0.0000 0.5000; neighbours 2 Co at 1.90 Å
Volume 54.2 Å³ per formula unit, formation energy -2.011 eV/atom